# Crystal structure (computed, from a machine-learned potential, ±0.03 eV/atom)

TlCuPbAs2S5
Space group P-1 (No. 2), 20 atoms in the conventional cell
Cell: a = 7.685 Å, b = 7.985 Å, c = 8.944 Å, α = 64.82 °, β = 73.42 °, γ = 65.59 °
Tl ×2 at 0.8061 0.1510 0.6239; neighbours 7 S at 2.97–3.62 Å
Cu ×2 at 0.3795 0.2304 0.4210; neighbours 4 S at 2.29–2.63 Å
As ×2 at 0.5944 0.0351 0.1394; neighbours 3 S at 2.24–2.31 Å
As ×2 at 0.9579 0.6221 0.3093; neighbours 3 S at 2.24–2.30 Å
Pb ×2 at 0.7471 0.4628 0.0963; neighbours 8 S at 2.74–3.32 Å
S ×2 at 0.8702 0.8182 0.0475; neighbours 2 As at 2.30 Å, 2 Pb at 3.17–3.19 Å, 1 Tl at 3.62 Å
S ×2 at 0.6927 0.0734 0.3320; neighbours 1 As at 2.24 Å, 2 Cu at 2.29–2.63 Å, 1 Pb at 3.05 Å, 2 Tl at 3.33–3.57 Å
S ×2 at 0.3693 0.7013 0.0831; neighbours 1 As at 2.25 Å, 2 Pb at 2.74–2.94 Å, 1 Tl at 3.06 Å
S ×2 at 0.6739 0.5777 0.4247; neighbours 1 As at 2.24 Å, 1 Cu at 2.32 Å, 2 Tl at 2.97–3.46 Å, 1 Pb at 3.27 Å
S ×2 at 0.8625 0.6589 0.7395; neighbours 1 As at 2.25 Å, 1 Cu at 2.32 Å, 2 Pb at 2.95–3.32 Å, 1 Tl at 3.48 Å
Volume 224.1 Å³ per formula unit, formation energy −0.329 eV/atom

* * *

# Crystal structures (±0.05 eV per atom)

### Li2Ga
Space group Cmcm (No. 63), 12 atoms in the conventional cell
Cell: a = 4.498 Å, b = 9.414 Å, c = 4.327 Å
Li ×4 at 0.0000 0.0882 0.2500; neighbours 6 Li at 2.67–2.73 Å, 6 Ga at 2.74–3.12 Å
Li ×4 at 0.0000 0.2592 0.7500; neighbours 5 Ga at 2.65–3.00 Å, 8 Li at 2.67–3.13 Å
Ga ×4 at 0.0000 0.4224 0.2500; neighbours 2 Ga at 2.61 Å, 11 Li at 2.65–3.12 Å
Volume 45.8 Å³ per formula unit, formation energy -0.88 eV per formula unit

### Cs3KZr2Si6O20
Space group P2_1 (No. 4), 64 atoms in the conventional cell
Cell: a = 10.493 Å, b = 7.353 Å, c = 13.350 Å, β = 90.31 °
Cs ×2 at 0.6828 0.7598 0.4090; neighbours 13 O at 2.99–3.86 Å
Cs ×2 at 0.1823 0.2659 0.0869; neighbours 13 O at 3.03–3.93 Å
Cs ×2 at 0.0403 0.3046 0.3721; neighbours 10 O at 3.02–3.88 Å
K ×2 at 0.4731 0.3922 0.8783; neighbours 7 O at 2.70–3.41 Å
Zr ×2 at 0.6889 0.2651 0.2832; neighbours 6 O at 2.05–2.12 Å
Zr ×2 at 0.1891 0.7624 0.2147; neighbours 6 O at 2.06–2.11 Å
Si ×2 at 0.9008 0.9731 0.1735; neighbours 4 O at 1.60–1.65 Å
Si ×2 at 0.3993 0.0585 0.3279; neighbours 4 O at 1.60–1.64 Å
Si ×2 at 0.2889 0.7609 0.4525; neighbours 4 O at 1.59–1.64 Å
Si ×2 at 0.7836 0.2633 0.0482; neighbours 4 O at 1.60–1.65 Å
Si ×2 at 0.4002 0.4655 0.3270; neighbours 4 O at 1.59–1.65 Å
Si ×2 at 0.8937 0.5664 0.1708; neighbours 4 O at 1.60–1.64 Å
O ×2 at 0.7498 0.2631 0.4324; neighbours 1 Si at 1.59 Å, 1 Zr at 2.09 Å, 3 Cs at 3.17–3.78 Å
O ×2 at 0.2557 0.7616 0.0678; neighbours 1 Si at 1.60 Å, 1 Zr at 2.09 Å, 1 K at 3.09 Å, 2 Cs at 3.73–3.80 Å
O ×2 at 0.5484 0.0674 0.3017; neighbours 1 Si at 1.61 Å, 1 Zr at 2.09 Å, 1 K at 2.73 Å, 1 Cs at 3.02 Å
O ×2 at 0.0505 0.9586 0.1971; neighbours 1 Si at 1.60 Å, 1 Zr at 2.06 Å, 2 Cs at 3.03–3.46 Å
O ×2 at 0.6668 0.2478 0.1256; neighbours 1 Si at 1.61 Å, 1 Zr at 2.12 Å, 1 K at 3.00 Å
O ×2 at 0.1727 0.7544 0.3724; neighbours 1 Si at 1.62 Å, 1 Zr at 2.11 Å, 1 Cs at 3.59 Å
O ×2 at 0.3767 0.9412 0.4299; neighbours 2 Si at 1.63 Å, 2 Cs at 3.24–3.49 Å
O ×2 at 0.8811 0.0923 0.0708; neighbours 2 Si at 1.64 Å, 2 Cs at 3.26–3.41 Å
O ×2 at 0.8256 0.0627 0.2648; neighbours 1 Si at 1.60 Å, 1 Zr at 2.08 Å, 2 Cs at 3.20–3.31 Å
O ×2 at 0.3223 0.9703 0.2359; neighbours 1 Si at 1.60 Å, 1 Zr at 2.09 Å, 1 K at 2.70 Å, 1 Cs at 3.29 Å
O ×2 at 0.5487 0.4560 0.3030; neighbours 1 Si at 1.59 Å, 1 Zr at 2.05 Å, 1 Cs at 2.99 Å
O ×2 at 0.0445 0.5736 0.1922; neighbours 1 Si at 1.61 Å, 1 Zr at 2.08 Å, 2 Cs at 3.03–3.11 Å
O ×2 at 0.8187 0.4746 0.2618; neighbours 1 Si at 1.60 Å, 1 Zr at 2.08 Å, 2 Cs at 3.02–3.21 Å
O ×2 at 0.3181 0.5493 0.2362; neighbours 1 Si at 1.61 Å, 1 Zr at 2.09 Å, 2 Cs at 3.21–3.88 Å
O ×2 at 0.3785 0.5826 0.4297; neighbours 2 Si at 1.64 Å, 2 Cs at 3.27–3.46 Å
O ×2 at 0.8650 0.4509 0.0684; neighbours 2 Si at 1.63 Å, 2 Cs at 3.15–3.60 Å
O ×2 at 0.3444 0.2620 0.3531; neighbours 2 Si at 1.64 Å, 3 Cs at 3.19–3.93 Å
O ×2 at 0.8397 0.7721 0.1481; neighbours 2 Si at 1.64 Å, 2 Cs at 3.14–3.86 Å, 1 K at 3.41 Å
O ×2 at 0.4409 0.5330 0.0860; neighbours 2 K at 2.83–2.98 Å, 1 Cs at 3.35 Å
O ×2 at 0.0228 0.3887 0.5959; neighbours 3 Cs at 3.06–3.23 Å
Volume 515.0 Å³ per formula unit, formation energy -90.32 eV per formula unit

### CePdCd
Space group P-62m (No. 189), 9 atoms in the conventional cell
Cell: a = 7.664 Å, c = 4.033 Å
Ce ×3 at 0.4084 0.0000 0.0000; neighbours 5 Pd at 3.07–3.13 Å, 6 Cd at 3.31–3.40 Å, 6 Ce at 4.02 Å
Cd ×3 at 0.7506 0.0000 0.5000; neighbours 4 Pd at 2.78–2.93 Å, 6 Ce at 3.31–3.40 Å, 2 Cd at 3.31 Å
Pd ×2 at 0.3333 0.6667 0.5000; neighbours 3 Cd at 2.93 Å, 6 Ce at 3.07 Å
Pd ×1 at 0.0000 0.0000 0.0000; neighbours 6 Cd at 2.78 Å, 3 Ce at 3.13 Å
Volume 68.4 Å³ per formula unit, formation energy -2.13 eV per formula unit

### Sr15Pd5O24
Space group R32 (No. 155), 132 atoms in the conventional cell
Cell: a = 9.632 Å, c = 23.505 Å
Sr ×9 at 0.3333 0.0365 0.1667; neighbours 8 O at 2.59–2.71 Å
Sr ×9 at 0.6667 0.6948 0.3333; neighbours 8 O at 2.54–2.76 Å
Sr ×18 at 0.6305 0.0017 0.2526; neighbours 8 O at 2.54–2.72 Å
Sr ×3 at 0.3333 0.6667 0.1667; neighbours 6 O at 2.44 Å
Sr ×6 at 0.3333 0.6667 0.4177; neighbours 6 O at 2.42 Å
Pd ×6 at 0.3333 0.6667 0.5432; neighbours 6 O at 2.02–2.04 Å
Pd ×6 at 0.3333 0.6667 0.0412; neighbours 6 O at 2.03–2.05 Å
Pd ×3 at 0.0000 0.0000 0.0000; neighbours 6 O at 2.31 Å
O ×18 at 0.6957 0.5118 0.2622; neighbours 2 Pd at 2.02–2.31 Å, 4 Sr at 2.54–2.72 Å
O ×18 at 0.3577 0.8523 0.0913; neighbours 1 Pd at 2.05 Å, 5 Sr at 2.44–2.70 Å
O ×18 at 0.8146 0.9723 0.1735; neighbours 1 Pd at 2.04 Å, 5 Sr at 2.44–2.71 Å
O ×18 at 0.1505 0.6419 0.3423; neighbours 1 Pd at 2.03 Å, 5 Sr at 2.42–2.76 Å
Volume 629.5 Å³ per formula unit, formation energy -104.07 eV per formula unit

### Ce2Ru3Ga9
Space group Cmcm (No. 63), 56 atoms in the conventional cell
Cell: a = 12.921 Å, b = 7.587 Å, c = 9.672 Å
Ce ×8 at 0.6629 0.3356 0.7500; neighbours 11 Ga at 3.06–3.14 Å, 6 Ru at 3.44–3.51 Å, 3 Ce at 4.21–4.41 Å
Ga ×4 at 0.5000 0.6321 0.7500; neighbours 2 Ru at 2.62 Å, 6 Ga at 2.73 Å, 2 Ce at 3.08 Å
Ga ×16 at 0.3358 0.6729 0.5750; neighbours 3 Ru at 2.57–2.60 Å, 5 Ga at 2.73–3.00 Å, 3 Ce at 3.06–3.14 Å
Ga ×8 at 0.5000 0.8379 0.0561; neighbours 3 Ru at 2.62 Å, 5 Ga at 2.69–2.84 Å, 2 Ce at 3.11 Å
Ga ×8 at 0.3953 0.9444 0.7500; neighbours 2 Ru at 2.61 Å, 6 Ga at 2.71–2.84 Å, 2 Ce at 3.06–3.11 Å
Ru ×8 at 0.6738 0.0000 0.5000; neighbours 8 Ga at 2.57–2.62 Å, 4 Ce at 3.44–3.51 Å
Ru ×4 at 0.0000 0.0000 0.5000; neighbours 8 Ga at 2.60–2.62 Å, 4 Ce at 3.44 Å
Volume 237.0 Å³ per formula unit, formation energy -8.98 eV per formula unit

### KMnO3
Space group Pm (No. 6), 5 atoms in the conventional cell
Cell: a = 4.686 Å, b = 3.120 Å, c = 4.720 Å, β = 90.47 °
K ×1 at 0.0356 0.5000 0.9582; neighbours 11 O at 2.68–3.43 Å
Mn ×1 at 0.5763 0.0000 0.4242; neighbours 4 O at 1.64–1.80 Å
O ×1 at 0.9239 0.0000 0.4735; neighbours 1 Mn at 1.64 Å, 4 K at 2.81–2.94 Å
O ×1 at 0.4448 0.5000 0.5633; neighbours 2 Mn at 1.80 Å, 3 K at 2.68–3.43 Å
O ×1 at 0.5194 0.0000 0.0809; neighbours 1 Mn at 1.64 Å, 4 K at 2.81–2.94 Å
Volume 69.0 Å³ per formula unit, formation energy -7.94 eV per formula unit